Crystal structures (computed, from a machine-learned potential, ±0.05 eV/atom)

### Na2Cu4H5S4O20
Space group Pm (No. 6), 35 atoms in the conventional cell
Cell: a = 7.449 Å, b = 6.196 Å, c = 8.218 Å, β = 113.59 °
Na ×1 at 0.5006 0.0000 0.0006; neighbours 8 O at 2.54–2.61 Å
Na ×1 at 0.0009 0.5000 0.5022; neighbours 8 O at 2.43–2.62 Å
Cu ×2 at 0.2467 0.2474 0.2429; neighbours 6 O at 1.94–2.32 Å
Cu ×2 at 0.7499 0.7491 0.7567; neighbours 6 O at 1.93–2.32 Å
H ×1 at 0.9678 0.0000 0.1696; neighbours 1 O at 0.98 Å
H ×1 at 0.5204 0.5000 0.2907; neighbours 1 O at 0.99 Å
H ×1 at 0.4931 0.5000 0.4815; neighbours 1 O at 1.07 Å
H ×1 at 0.4861 0.5000 0.7089; neighbours 1 O at 0.98 Å
H ×1 at 0.0280 0.0000 0.8275; neighbours 1 O at 0.98 Å
S ×1 at 0.7151 0.0000 0.4144; neighbours 4 O at 1.44–1.49 Å
S ×1 at 0.7885 0.5000 0.0971; neighbours 4 O at 1.45–1.49 Å
S ×1 at 0.2132 0.5000 0.9062; neighbours 4 O at 1.44–1.49 Å
S ×1 at 0.2847 0.0000 0.5863; neighbours 4 O at 1.44–1.49 Å
O ×2 at 0.2782 0.3039 0.0196; neighbours 1 S at 1.49 Å, 1 Cu at 1.97 Å, 1 Na at 2.55 Å
O ×1 at 0.5003 0.0000 0.3105; neighbours 1 S at 1.48 Å, 2 Cu at 2.32 Å, 1 Na at 2.55 Å
O ×1 at 0.8126 0.0000 0.2939; neighbours 1 S at 1.44 Å, 1 Na at 2.59 Å
O ×1 at 0.0819 0.0000 0.1381; neighbours 1 H at 0.98 Å, 2 Cu at 1.94 Å
O ×1 at 0.4186 0.5000 0.3395; neighbours 2 H at 0.99–1.07 Å, 2 Cu at 1.98 Å
O ×1 at 0.7055 0.5000 0.2291; neighbours 1 S at 1.45 Å, 1 Na at 2.43 Å
O ×2 at 0.7711 0.8039 0.5289; neighbours 1 S at 1.49 Å, 1 Cu at 1.97 Å, 1 Na at 2.61 Å
O ×1 at 0.0044 0.5000 0.1888; neighbours 1 S at 1.48 Å, 2 Cu at 2.29 Å, 1 Na at 2.59 Å
O ×2 at 0.2292 0.8039 0.4713; neighbours 1 S at 1.49 Å, 1 Cu at 1.96 Å, 1 Na at 2.62 Å
O ×1 at 0.9978 0.5000 0.8157; neighbours 1 S at 1.47 Å, 2 Cu at 2.30 Å, 1 Na at 2.59 Å
O ×1 at 0.2966 0.5000 0.7749; neighbours 1 S at 1.44 Å, 1 Na at 2.43 Å
O ×1 at 0.5871 0.5000 0.6608; neighbours 1 H at 0.98 Å, 2 Cu at 1.93 Å
O ×1 at 0.9134 0.0000 0.8587; neighbours 1 H at 0.98 Å, 2 Cu at 1.95 Å
O ×1 at 0.1856 0.0000 0.7055; neighbours 1 S at 1.44 Å, 1 Na at 2.61 Å
O ×1 at 0.4990 0.0000 0.6912; neighbours 1 S at 1.48 Å, 2 Cu at 2.32 Å, 1 Na at 2.54 Å
O ×2 at 0.7242 0.3036 0.9847; neighbours 1 S at 1.49 Å, 1 Cu at 1.99 Å, 1 Na at 2.55 Å
Volume 347.5 Å³ per formula unit, formation energy -1.384 eV/atom

### Li3VP2O8
Space group P2_1/c (No. 14), 56 atoms in the conventional cell
Cell: a = 4.842 Å, b = 17.658 Å, c = 7.700 Å, β = 125.99 °
Li ×4 at 0.2098 0.1166 0.9983; neighbours 5 O at 1.96–2.21 Å
Li ×4 at 0.4961 0.4403 0.2840; neighbours 5 O at 1.93–2.27 Å
Li ×4 at 0.1416 0.8007 0.8167; neighbours 4 O at 1.96–2.12 Å
V ×4 at 0.6726 0.3732 0.9808; neighbours 6 O at 1.96–2.09 Å
P ×4 at 0.0185 0.5354 0.2337; neighbours 4 O at 1.50–1.56 Å
P ×4 at 0.6291 0.7839 0.2929; neighbours 4 O at 1.50–1.55 Å
O ×4 at 0.0752 0.9355 0.9350; neighbours 1 P at 1.50 Å, 2 Li at 1.93–1.96 Å
O ×4 at 0.0213 0.3088 0.0030; neighbours 1 P at 1.55 Å, 1 V at 1.96 Å, 1 Li at 2.10 Å
O ×4 at 0.6819 0.5667 0.0338; neighbours 1 P at 1.54 Å, 1 V at 1.96 Å, 1 Li at 2.07 Å
O ×4 at 0.6539 0.1986 0.6777; neighbours 1 P at 1.55 Å, 1 V at 2.02 Å, 1 Li at 2.04 Å
O ×4 at 0.4453 0.3263 0.3999; neighbours 1 P at 1.50 Å, 3 Li at 1.96–2.27 Å
O ×4 at 0.6648 0.8023 0.7719; neighbours 1 P at 1.55 Å, 1 V at 2.07 Å, 2 Li at 2.07–2.12 Å
O ×4 at 0.3236 0.9394 0.7300; neighbours 1 P at 1.56 Å, 1 V at 2.01 Å, 2 Li at 2.21–2.23 Å
O ×4 at 0.0152 0.4477 0.2246; neighbours 1 P at 1.55 Å, 2 Li at 2.07–2.10 Å, 1 V at 2.09 Å
Volume 133.2 Å³ per formula unit, formation energy -2.642 eV/atom

### NaSrCrF6
Space group P2_1/c (No. 14), 36 atoms in the conventional cell
Cell: a = 5.550 Å, b = 9.182 Å, c = 9.570 Å, β = 93.40 °
Na ×4 at 0.2226 0.0456 0.3930; neighbours 9 F at 2.16–2.86 Å
Sr ×4 at 0.7354 0.3270 0.4894; neighbours 8 F at 2.42–2.59 Å
Cr ×4 at 0.7317 0.9188 0.2648; neighbours 6 F at 1.88–1.92 Å
F ×4 at 0.4959 0.0252 0.1516; neighbours 1 Cr at 1.92 Å, 2 Sr at 2.50–2.56 Å, 1 Na at 2.84 Å
F ×4 at 0.9753 0.6825 0.8709; neighbours 1 Cr at 1.89 Å, 1 Sr at 2.42 Å, 2 Na at 2.51–2.86 Å
F ×4 at 0.1822 0.9131 0.6240; neighbours 1 Cr at 1.92 Å, 2 Na at 2.27–2.55 Å, 1 Sr at 2.51 Å
F ×4 at 0.9665 0.5243 0.6379; neighbours 1 Cr at 1.91 Å, 2 Sr at 2.52–2.59 Å, 1 Na at 2.82 Å
F ×4 at 0.3580 0.2394 0.8511; neighbours 1 Cr at 1.88 Å, 1 Na at 2.16 Å, 1 Sr at 2.49 Å
F ×4 at 0.4966 0.6300 0.8930; neighbours 1 Cr at 1.90 Å, 2 Na at 2.22–2.62 Å, 1 Sr at 2.52 Å
Volume 121.7 Å³ per formula unit, formation energy -3.451 eV/atom

### W2C3O3
Space group Cmm2 (No. 35), 16 atoms in the conventional cell
Cell: a = 7.595 Å, b = 7.858 Å, c = 3.645 Å
W ×4 at 0.0000 0.7604 0.0268; neighbours 3 O at 1.89 Å, 3 C at 1.99–2.33 Å
C ×4 at 0.0000 0.6513 0.5348; neighbours 1 C at 1.37 Å, 2 W at 1.99–2.04 Å
C ×2 at 0.0000 0.5000 0.7199; neighbours 2 C at 1.37 Å, 2 W at 2.33 Å
O ×2 at 0.5000 0.5000 0.0771; neighbours 2 W at 1.89 Å
O ×4 at 0.7500 0.2500 0.0398; neighbours 2 W at 1.90 Å
Volume 108.8 Å³ per formula unit, formation energy -0.478 eV/atom